Mixtures of solids and their lowest-energy products at 0 K (computed, machine-learned potential)

3 IrF4 + 4 Al = 3 Ir + 4 AlF3
Formation energies (eV): IrF4 -6.940; Al 0.000; Ir 0.000; AlF3 -15.703.
ΔE = 3×(0.000) + 4×(-15.703) − 3×(-6.940) − 4×(0.000) ≈ -41.99 ± 0.4 eV

Ta2O5 + TiO2: no products of lower energy found

MoF6 + 6 Cs = Mo + 6 CsF
Formation energies (eV): MoF6 -16.839; Cs 0.000; Mo 0.000; CsF -5.755.
ΔE = 1×(0.000) + 6×(-5.755) − 1×(-16.839) − 6×(0.000) ≈ -17.69 ± 0.3 eV

CeI3 + SrI2: no products of lower energy found

MnF2 + Ru: no products of lower energy found

CaF2 + Cs: no products of lower energy found

K2Se + Ho = 2 K + HoSe
Formation energies (eV): K2Se -3.842; Ho 0.000; K 0.000; HoSe -4.046.
ΔE = 2×(0.000) + 1×(-4.046) − 1×(-3.842) − 1×(0.000) ≈ -0.20 ± 0.15 eV

CsBr + Na: no products of lower energy found

IrF3 + EuF3: no products of lower energy found

NdCl3 + WCl6: no products of lower energy found

WCl6 + 2 Ga -> W + 2 GaCl3
Formation energies (kcal/mol): WCl6 -147; Ga 0; W 0; GaCl3 -125.
ΔE = 1×(0) + 2×(-125) − 1×(-147) − 2×(0) = -103 ± 4 kcal/mol

Pr2O3 + HfO2: no products of lower energy found

CeBr3 + Sn: no products of lower energy found

SmI3 + HgI2: no products of lower energy found

IrF3 + ThF4: no products of lower energy found
10 Rb2Se + 5 Bi2Se3 -> Rb2Bi4Se7 + 6 Rb3BiSe3   -753 ± 120 kJ/mol
TcI4 + BI3: no products of lower energy found

IrF4 + CF4: no products of lower energy found
4 TiS2 + 4 NiS -> Ni3S4 + NiTi4S8   -0.34 ± 0.5 eV
FeBr3 + 3 K -> Fe + 3 KBr   -9.41 ± 0.14 eV

IrF3 + TcF4: no products of lower energy found
Zn3N2 + ScN: no products of lower energy found
ThS2 + 2 Rb = Rb2S + ThS   -18 ± 10 kcal/mol

IrF3 + LuF3: no products of lower energy found
RuCl3 + LiCl: no products of lower energy found
Ce2O3 + Pb: no products of lower energy found
DyN + YN: no products of lower energy found
3 Er2Se3 + Sm2Se3 → 2 SmEr3Se6   -27 ± 60 kJ/mol
IrTe2 + Bi2Te3: no products of lower energy found

Median bond lengths in relaxed crystals

bond	neighbours	average length, median (Å)	average length, middle 80% (Å)	crystals	example
Ir–F	6	2.00	1.88–2.01	45	CsK2IrF6

Mixtures of solids and their lowest-energy products at 0 K

IrF3 + Nd -> Ir + NdF3   -11.97 ± 0.1 eV
2 TlF + 2 GeF2 -> Ge + Tl2GeF6   -1.75 ± 0.2 eV
18 GdBr3 + 18 Sm -> 8 Gd + 5 Gd2Br3 + 3 Sm6Br13   -22.87 ± 0.8 eV
3 MgSe + 2 Lu -> 3 Mg + Lu2Se3   -1.46 ± 0.3 eV
DyN + AcN: no products of lower energy found
4 MoCl6 + 12 Co -> 9 CoCl2 + 3 MoCl2 + MoCo3   -17.39 ± 0.8 eV